## Relaxed crystal structures (computed, ±6 kJ/mol per atom)

### Pu3Zn22
Space group I4_1/amd (No. 141), 100 atoms in the conventional cell, origin choice 2
Cell: a = 8.792 Å, c = 21.016 Å
Pu ×4 at 0.0000 0.7500 0.1250; neighbours 20 Zn at 3.09–3.43 Å
Pu ×8 at 0.0000 0.2500 0.2529; neighbours 18 Zn at 3.05–3.63 Å, 2 Pu at 4.40 Å
Zn ×16 at 0.1539 0.2500 0.0111; neighbours 10 Zn at 2.59–2.93 Å, 2 Pu at 3.05–3.16 Å
Zn ×16 at 0.0000 0.1014 0.1179; neighbours 10 Zn at 2.61–2.93 Å, 2 Pu at 3.09–3.12 Å
Zn ×16 at 0.7199 0.2500 0.1258; neighbours 9 Zn at 2.54–2.79 Å, 3 Pu at 3.20–3.63 Å
Zn ×8 at 0.7500 0.7500 0.2500; neighbours 10 Zn at 2.59–2.63 Å, 2 Pu at 3.43 Å
Zn ×32 at 0.2592 0.9815 0.0610; neighbours 9 Zn at 2.54–2.78 Å, 3 Pu at 3.23–3.40 Å
Volume 406.1 Å³ per formula unit, formation energy -522 kJ/mol

### Li4MnCrW2O12
Space group P1 (No. 1), 20 atoms in the conventional cell
Cell: a = 4.974 Å, b = 5.285 Å, c = 7.219 Å, α = 94.28 °, β = 90.13 °, γ = 90.13 °
Li ×1 at 0.0031 0.4227 0.2894; neighbours 6 O at 1.98–2.22 Å
Li ×1 at 0.5014 0.9080 0.7862; neighbours 6 O at 1.96–2.22 Å
Li ×1 at 0.0041 0.4395 0.7827; neighbours 6 O at 1.93–2.32 Å
Li ×1 at 0.5007 0.9362 0.2871; neighbours 6 O at 1.95–2.30 Å
Mn ×1 at 0.4986 0.4952 0.5016; neighbours 6 O at 1.83–1.99 Å
Cr ×1 at 0.0127 0.9886 0.0118; neighbours 6 O at 1.73–2.04 Å
W ×1 at 0.9992 0.9955 0.5067; neighbours 6 O at 1.82–2.01 Å
W ×1 at 0.5134 0.4781 0.9985; neighbours 6 O at 1.80–2.13 Å
O ×1 at 0.3016 0.2103 0.4316; neighbours 1 Mn at 1.83 Å, 1 W at 1.98 Å, 2 Li at 1.99–2.17 Å
O ×1 at 0.1177 0.0178 0.7464; neighbours 1 W at 1.82 Å, 1 Cr at 2.00 Å, 2 Li at 2.02–2.30 Å
O ×1 at 0.3088 0.8300 0.0535; neighbours 1 Cr at 1.73 Å, 2 Li at 1.98–2.22 Å, 1 W at 2.13 Å
O ×1 at 0.1945 0.7100 0.4287; neighbours 1 W at 1.85 Å, 1 Mn at 1.99 Å, 2 Li at 2.00–2.23 Å
O ×1 at 0.7993 0.6979 0.9356; neighbours 1 W at 1.91 Å, 1 Cr at 1.91 Å, 2 Li at 1.98–2.18 Å
O ×1 at 0.3771 0.5238 0.7438; neighbours 1 Mn at 1.85 Å, 2 Li at 1.93–2.12 Å, 1 W at 1.99 Å
O ×1 at 0.6177 0.5152 0.2459; neighbours 1 W at 1.85 Å, 1 Mn at 1.95 Å, 2 Li at 2.01–2.30 Å
O ×1 at 0.1876 0.3289 0.0511; neighbours 1 W at 1.85 Å, 2 Li at 1.98–2.26 Å, 1 Cr at 2.00 Å
O ×1 at 0.8079 0.3244 0.5513; neighbours 1 Mn at 1.83 Å, 2 Li at 1.99–2.22 Å, 1 W at 1.99 Å
O ×1 at 0.6927 0.1928 0.9265; neighbours 1 W at 1.80 Å, 2 Li at 1.99–2.32 Å, 1 Cr at 2.04 Å
O ×1 at 0.8769 0.0203 0.2434; neighbours 1 Cr at 1.80 Å, 2 Li at 1.95–2.22 Å, 1 W at 2.01 Å
O ×1 at 0.6848 0.8224 0.5493; neighbours 1 W at 1.85 Å, 2 Li at 1.96–2.22 Å, 1 Mn at 1.97 Å
Volume 189.3 Å³ per formula unit, formation energy -4235 kJ/mol

### Li2FeF4
Space group Pnma (No. 62), 28 atoms in the conventional cell
Cell: a = 9.265 Å, b = 2.821 Å, c = 10.000 Å
Li ×4 at 0.0807 0.7500 0.8973; neighbours 6 F at 1.85–2.35 Å
Li ×4 at 0.0550 0.7500 0.3787; neighbours 6 F at 1.90–2.12 Å
Fe ×4 at 0.2547 0.7500 0.1566; neighbours 7 F at 2.04–2.17 Å
F ×4 at 0.0678 0.2500 0.7776; neighbours 3 Li at 1.85–1.93 Å, 1 Fe at 2.04 Å
F ×4 at 0.1041 0.7500 0.5627; neighbours 3 Li at 1.90–2.12 Å, 2 Fe at 2.14 Å
F ×4 at 0.1226 0.2500 0.0454; neighbours 3 Li at 1.97–2.08 Å, 2 Fe at 2.17 Å
F ×4 at 0.1856 0.2500 0.3048; neighbours 3 Li at 2.00–2.35 Å, 2 Fe at 2.14 Å
Volume 65.3 Å³ per formula unit, formation energy -1900 kJ/mol

### Ba2MnS3
Space group Pnma (No. 62), 24 atoms in the conventional cell
Cell: a = 8.790 Å, b = 4.302 Å, c = 17.024 Å
Ba ×4 at 0.7608 0.7500 0.4561; neighbours 7 S at 3.09–3.36 Å
Ba ×4 at 0.4195 0.7500 0.7862; neighbours 7 S at 3.16–3.26 Å
Mn ×4 at 0.1255 0.2500 0.8680; neighbours 4 S at 2.41–2.49 Å
S ×4 at 0.9987 0.7500 0.9006; neighbours 2 Mn at 2.49 Å, 4 Ba at 3.26–3.36 Å
S ×4 at 0.1259 0.7500 0.4275; neighbours 1 Mn at 2.41 Å, 5 Ba at 3.09–3.25 Å
S ×4 at 0.1812 0.2500 0.7284; neighbours 1 Mn at 2.43 Å, 5 Ba at 3.16–3.18 Å
Volume 160.9 Å³ per formula unit, formation energy -1186 kJ/mol

### Ca7ReN6
Space group Ibam (No. 72), 56 atoms in the conventional cell
Cell: a = 6.416 Å, b = 11.561 Å, c = 12.182 Å
Ca ×8 at 0.7698 0.9583 0.5000; neighbours 4 N at 2.43–2.57 Å
Ca ×16 at 0.1267 0.2775 0.3718; neighbours 5 N at 2.36–2.58 Å
Ca ×4 at 0.5000 0.5000 0.2500; neighbours 4 N at 2.43 Å
Re ×4 at 0.0000 0.5000 0.2500; neighbours 4 N at 1.94 Å
N ×16 at 0.1981 0.3873 0.1959; neighbours 1 Re at 1.94 Å, 5 Ca at 2.36–2.58 Å
N ×8 at 0.4016 0.3443 0.5000; neighbours 6 Ca at 2.43–2.55 Å
Volume 225.9 Å³ per formula unit, formation energy -1022 kJ/mol

### YCo3B2
Space group P6/mmm (No. 191), 6 atoms in the conventional cell
Cell: a = 5.004 Å, c = 3.020 Å
Y ×1 at 0.0000 0.0000 0.0000; neighbours 6 B at 2.89 Å, 12 Co at 2.92 Å, 2 Y at 3.02 Å
Co ×3 at 0.5000 0.0000 0.5000; neighbours 4 B at 2.09 Å, 6 Co at 2.50–3.02 Å, 4 Y at 2.92 Å
B ×2 at 0.3333 0.6667 0.0000; neighbours 6 Co at 2.09 Å, 3 Y at 2.89 Å
Volume 65.5 Å³ per formula unit, formation energy -267 kJ/mol

### RbN
Space group Pm-3m (No. 221), 2 atoms in the conventional cell
Cell: a = 3.553 Å
Rb ×1 at 0.0000 0.0000 0.0000; neighbours 8 N at 3.08 Å
N ×1 at 0.5000 0.5000 0.5000; neighbours 8 Rb at 3.08 Å
Volume 44.8 Å³ per formula unit, formation energy 267 kJ/mol

### YCu2
Space group Imma (No. 74), 12 atoms in the conventional cell
Cell: a = 4.301 Å, b = 6.806 Å, c = 7.272 Å
Y ×4 at 0.0000 0.7500 0.0445; neighbours 12 Cu at 2.95–3.11 Å, 6 Y at 3.46–4.30 Å
Cu ×8 at 0.0000 0.9471 0.6651; neighbours 4 Cu at 2.48–2.68 Å, 6 Y at 2.95–3.11 Å
Volume 53.2 Å³ per formula unit, formation energy -67 kJ/mol